## Crystal structures (computed, ±0.04 eV per atom)

Th2ZrUO8
Space group P4mm (No. 99), 12 atoms in the conventional cell
Cell: a = 3.823 Å, c = 10.885 Å
Th ×1; neighbours 8 O at 2.38 Å
Th ×1; neighbours 8 O at 2.38 Å
Zr ×1; neighbours 8 O at 2.27 Å
U ×1; neighbours 8 O at 2.35 Å
O ×2; neighbours 4 Th at 2.38 Å
O ×2; neighbours 2 Zr at 2.28 Å, 2 Th at 2.38 Å
O ×2; neighbours 2 Zr at 2.27 Å, 2 U at 2.35 Å
O ×2; neighbours 2 U at 2.35 Å, 2 Th at 2.38 Å
Volume 159.1 Å³ per formula unit, formation energy -47.33 eV per formula unit

---

Pb5HfTi4O15
Space group Pmm2 (No. 25), 25 atoms in the conventional cell
Cell: a = 3.939 Å, b = 19.537 Å, c = 4.210 Å
Hf ×1; neighbours 6 O at 1.96–2.25 Å
Ti ×2; neighbours 6 O at 1.75–2.46 Å
Ti ×2; neighbours 6 O at 1.75–2.46 Å
Pb ×2; neighbours 8 O at 2.47–2.88 Å
Pb ×2; neighbours 8 O at 2.46–2.82 Å
Pb ×1; neighbours 8 O at 2.46–2.81 Å
O ×1; neighbours 2 Hf at 1.96–2.25 Å, 4 Pb at 2.88 Å
O ×2; neighbours 2 Ti at 1.75–2.46 Å, 4 Pb at 2.81 Å
O ×2; neighbours 2 Ti at 1.75–2.46 Å, 4 Pb at 2.81 Å
O ×1; neighbours 2 Hf at 2.00 Å, 2 Pb at 2.54 Å
O ×2; neighbours 2 Ti at 2.00 Å, 2 Pb at 2.46 Å
O ×2; neighbours 2 Ti at 2.00 Å, 2 Pb at 2.46 Å
O ×2; neighbours 1 Ti at 1.95 Å, 1 Hf at 2.10 Å, 2 Pb at 2.50 Å
O ×2; neighbours 2 Ti at 1.96 Å, 2 Pb at 2.48 Å
O ×1; neighbours 2 Ti at 1.96 Å, 2 Pb at 2.48 Å
Volume 323.9 Å³ per formula unit, formation energy -62.93 eV per formula unit

---

Cu4La5P4Cl2O4
Space group I4/mmm (No. 139), 38 atoms in the conventional cell
Cell: a = 4.057 Å, c = 40.387 Å
La ×4; neighbours 4 O at 2.37 Å, 4 P at 3.35 Å, 4 Cu at 3.55 Å, 1 Cl at 3.79 Å
La ×4; neighbours 4 O at 2.37 Å, 5 Cl at 3.14–3.17 Å
La ×2; neighbours 10 P at 3.08–3.68 Å, 8 Cu at 3.21 Å, 4 La at 4.06 Å
Cu ×8; neighbours 4 P at 2.35–2.45 Å, 4 Cu at 2.87 Å, 4 La at 3.21–3.55 Å
P ×4; neighbours 1 P at 2.23 Å, 4 Cu at 2.45 Å, 4 La at 3.08 Å
P ×4; neighbours 4 Cu at 2.35 Å, 5 La at 3.35–3.68 Å
Cl ×4; neighbours 6 La at 3.14–3.79 Å
O ×8; neighbours 4 La at 2.37 Å
Volume 332.4 Å³ per formula unit, formation energy -41.28 eV per formula unit